# Crystal structures (calculated, machine-learned potential, ±5 kJ/mol per atom)

### Rh2CdPb
Space group I4/mmm (No. 139), 8 atoms in the conventional cell
Cell: a = 4.423 Å, c = 6.774 Å
Cd ×2 at 0.0000 0.0000 0.0000; neighbours 8 Rh at 2.79 Å, 6 Pb at 3.13–3.39 Å
Rh ×4 at 0.5000 0.0000 0.2500; neighbours 4 Cd at 2.79 Å, 4 Pb at 2.79 Å, 6 Rh at 3.13–3.39 Å
Pb ×2 at 0.5000 0.5000 0.0000; neighbours 8 Rh at 2.79 Å, 6 Cd at 3.13–3.39 Å
Volume 66.3 Å³ per formula unit, formation energy −70 kJ/mol
Same arrangement of atoms: MgMnPd2, Rh2CdSb, TiIr2Al, TiRh2In

---

### FeAsO4
Space group P2_1/c (No. 14), 24 atoms in the conventional cell
Cell: a = 5.003 Å, b = 8.074 Å, c = 7.940 Å, β = 113.23 °
Fe ×4 at 0.5881 0.9605 0.8252; neighbours 5 O at 1.87–2.05 Å
As ×4 at 0.8508 0.2016 0.5752; neighbours 4 O at 1.67–1.71 Å
O ×4 at 0.1949 0.2629 0.6341; neighbours 1 As at 1.67 Å, 1 Fe at 1.88 Å
O ×4 at 0.7370 0.0770 0.3929; neighbours 1 As at 1.67 Å, 1 Fe at 1.87 Å
O ×4 at 0.8281 0.3961 0.2541; neighbours 1 As at 1.67 Å, 1 Fe at 1.91 Å
O ×4 at 0.6352 0.1260 0.0250; neighbours 1 As at 1.71 Å, 2 Fe at 2.02–2.05 Å
Volume 73.7 Å³ per formula unit, formation energy −907 kJ/mol

---

### EuAuSb
Space group P6_3/mmc (No. 194), 6 atoms in the conventional cell
Cell: a = 4.646 Å, c = 8.492 Å
Eu ×2 at 0.0000 0.0000 0.5000; neighbours 6 Sb at 3.42 Å, 6 Au at 3.42 Å, 8 Eu at 4.25–4.65 Å
Sb ×2 at 0.6667 0.3333 0.7500; neighbours 3 Au at 2.68 Å, 6 Eu at 3.42 Å
Au ×2 at 0.3333 0.6667 0.7500; neighbours 3 Sb at 2.68 Å, 6 Eu at 3.42 Å
Volume 79.4 Å³ per formula unit, formation energy −281 kJ/mol
Same arrangement of atoms: PrCuPb, BaAgP, SrAuP, CeRhAs

---

### SmAl3B4O12
Space group R32 (No. 155), 60 atoms in the conventional cell
Cell: a = 9.290 Å, c = 7.245 Å
Sm ×3 at 0.0000 0.0000 0.5000; neighbours 12 O at 2.35–3.06 Å
Al ×9 at 0.4437 0.4437 0.5000; neighbours 6 O at 1.85–1.93 Å
B ×9 at 0.8917 0.2251 0.6667; neighbours 3 O at 1.36–1.38 Å
B ×3 at 0.3333 0.6667 0.6667; neighbours 3 O at 1.38 Å
O ×18 at 0.2195 0.0342 0.3096; neighbours 1 B at 1.36 Å, 1 Al at 1.85 Å, 1 Sm at 2.35 Å
O ×9 at 0.8156 0.4823 0.3333; neighbours 1 B at 1.38 Å, 2 Al at 1.92 Å
O ×9 at 0.0763 0.7430 0.3333; neighbours 1 B at 1.38 Å, 2 Al at 1.93 Å, 2 Sm at 3.06 Å
Volume 180.5 Å³ per formula unit, formation energy −6194 kJ/mol
Same arrangement of atoms: TbGa3B4O12, TbAl3B4O12, YGa3B4O12, DyAl3B4O12